Crystal structure (calculated, ±0.03 eV/atom)

### Na6Zn2Sn6Si5S7O48
Space group P1 (No. 1), 222 atoms in the conventional cell
Cell: a = 8.696 Å, b = 14.897 Å, c = 22.350 Å, α = 90.24 °, β = 90.09 °, γ = 90.58 °
Na: neighbours 5 to 9 O at 2.21–3.04 Å, 0 to 1 Si at 2.61 Å
Zn: neighbours 4 to 5 O at 1.84–2.28 Å
Si: neighbours 4 O at 1.56–1.67 Å, 0 to 1 Na at 2.61 Å
Sn: neighbours 6 O at 1.88–2.27 Å
S: neighbours 4 O at 1.42–1.52 Å
O: neighbours 0 to 1 S at 1.42–1.52 Å, 0 to 1 Sn at 1.88–2.27 Å, 0 to 1 Si at 1.56–1.67 Å, 0 to 3 Na at 2.21–3.04 Å, 0 to 1 Zn at 1.84–2.28 Å
Volume 965.0 Å³ per formula unit, formation energy -2.032 eV/atom

* * *

Crystal structure (±3 kJ/mol per atom)

### Rb2KAlBr6
Space group Fm-3m (No. 225), 40 atoms in the conventional cell
Cell: a = 11.007 Å
K ×4 at 0.5000 0.0000 0.0000; neighbours 6 Br at 3.03 Å
Rb ×8 at 0.2500 0.2500 0.7500; neighbours 12 Br at 3.90 Å
Al ×4 at 0.0000 0.0000 0.0000; neighbours 6 Br at 2.48 Å
Br ×24 at 0.2250 0.0000 0.0000; neighbours 1 Al at 2.48 Å, 1 K at 3.03 Å, 4 Rb at 3.90 Å
Volume 333.4 Å³ per formula unit, formation energy −1657 kJ/mol